Crystal structures (computed, from a machine-learned potential, ±0.7 kcal/mol per atom)

Cd2SnO4
Space group Pbam (No. 55), 14 atoms in the conventional cell
Cell: a = 5.544 Å, b = 9.849 Å, c = 3.179 Å
Cd ×4 at 0.0599 0.3230 0.5000; neighbours 6 O at 2.25–2.44 Å
Sn ×2 at 0.0000 0.0000 0.0000; neighbours 6 O at 2.04–2.09 Å
O ×4 at 0.1376 0.8080 0.0000; neighbours 1 Sn at 2.04 Å, 4 Cd at 2.32 Å
O ×4 at 0.2658 0.5415 0.5000; neighbours 2 Sn at 2.09 Å, 2 Cd at 2.25–2.44 Å
Volume 86.8 Å³ per formula unit, formation energy -266 kcal/mol

---

Sm4O3F6
Space group Pm (No. 6), 52 atoms in the conventional cell
Cell: a = 3.933 Å, b = 3.898 Å, c = 45.789 Å, β = 90.42 °
Sm ×1 at 0.3002 0.5000 0.0316; neighbours 2 O at 2.24–2.91 Å, 8 F at 2.34–2.84 Å
Sm ×1 at 0.2211 0.5000 0.1525; neighbours 4 O at 2.27 Å, 4 F at 2.55–2.57 Å
Sm ×1 at 0.2335 0.5000 0.2742; neighbours 4 O at 2.28 Å, 4 F at 2.54–2.56 Å
Sm ×1 at 0.2438 0.5000 0.3958; neighbours 4 O at 2.28 Å, 4 F at 2.54 Å
Sm ×1 at 0.2540 0.5000 0.5173; neighbours 4 O at 2.26–2.30 Å, 4 F at 2.50–2.61 Å
Sm ×1 at 0.1518 0.5000 0.6467; neighbours 2 O at 2.23–2.99 Å, 8 F at 2.35–2.64 Å
Sm ×1 at 0.1254 0.5000 0.7751; neighbours 2 O at 2.22–3.01 Å, 8 F at 2.35–2.66 Å
Sm ×1 at 0.1022 0.5000 0.9035; neighbours 2 O at 2.22–3.00 Å, 8 F at 2.34–2.69 Å
Sm ×1 at 0.7174 0.0000 0.1001; neighbours 4 O at 2.31 Å, 5 F at 2.43–3.09 Å
Sm ×1 at 0.7395 0.0000 0.3437; neighbours 4 O at 2.30 Å, 4 F at 2.49–2.51 Å
Sm ×1 at 0.7288 0.0000 0.2220; neighbours 4 O at 2.31 Å, 4 F at 2.48–2.50 Å
Sm ×1 at 0.7493 0.0000 0.4652; neighbours 4 O at 2.29–2.33 Å, 4 F at 2.50 Å
Sm ×1 at 0.7621 0.0000 0.5868; neighbours 2 O at 2.22 Å, 7 F at 2.29–2.77 Å
Sm ×1 at 0.7355 0.0000 0.7149; neighbours 2 O at 2.22 Å, 8 F at 2.30–3.12 Å
Sm ×1 at 0.7108 0.0000 0.8433; neighbours 2 O at 2.23 Å, 8 F at 2.31–3.10 Å
Sm ×1 at 0.6882 0.0000 0.9719; neighbours 2 O at 2.23 Å, 8 F at 2.31–3.10 Å
O ×1 at 0.6845 0.5000 0.9958; neighbours 4 Sm at 2.23–2.91 Å
O ×1 at 0.7187 0.5000 0.1275; neighbours 4 Sm at 2.28–2.32 Å
O ×1 at 0.7313 0.5000 0.2489; neighbours 4 Sm at 2.28–2.31 Å
O ×1 at 0.7417 0.5000 0.3704; neighbours 4 Sm at 2.29–2.30 Å
O ×1 at 0.7516 0.5000 0.4914; neighbours 4 Sm at 2.29 Å
O ×1 at 0.7764 0.5000 0.6100; neighbours 4 Sm at 2.22–2.99 Å
O ×1 at 0.7559 0.5000 0.7383; neighbours 4 Sm at 2.22–3.01 Å
O ×1 at 0.7306 0.5000 0.8668; neighbours 4 Sm at 2.22–3.00 Å
O ×1 at 0.2183 0.0000 0.1270; neighbours 4 Sm at 2.27–2.32 Å
O ×1 at 0.2312 0.0000 0.2485; neighbours 4 Sm at 2.28–2.31 Å
O ×1 at 0.2418 0.0000 0.3701; neighbours 4 Sm at 2.28–2.31 Å
O ×1 at 0.2516 0.0000 0.4923; neighbours 4 Sm at 2.26–2.33 Å
F ×1 at 0.6622 0.5000 0.9376; neighbours 4 Sm at 2.34–2.69 Å
F ×1 at 0.7188 0.5000 0.0682; neighbours 4 Sm at 2.34–2.84 Å
F ×1 at 0.2017 0.0000 0.0674; neighbours 4 Sm at 2.43–2.58 Å
F ×1 at 0.7252 0.5000 0.1885; neighbours 4 Sm at 2.48–2.57 Å
F ×1 at 0.7368 0.5000 0.3098; neighbours 4 Sm at 2.49–2.56 Å
F ×1 at 0.2143 0.0000 0.8137; neighbours 4 Sm at 2.37–2.65 Å
F ×1 at 0.2254 0.0000 0.1883; neighbours 4 Sm at 2.50–2.55 Å
F ×1 at 0.2367 0.0000 0.3098; neighbours 4 Sm at 2.51–2.54 Å
F ×1 at 0.7465 0.5000 0.4311; neighbours 4 Sm at 2.50–2.55 Å
F ×1 at 0.2588 0.0000 0.5553; neighbours 4 Sm at 2.44–2.61 Å
F ×1 at 0.6786 0.5000 0.8088; neighbours 4 Sm at 2.35–2.66 Å
F ×1 at 0.2389 0.0000 0.6850; neighbours 4 Sm at 2.38–2.64 Å
F ×1 at 0.2465 0.0000 0.4316; neighbours 4 Sm at 2.50–2.55 Å
F ×1 at 0.7565 0.5000 0.5511; neighbours 4 Sm at 2.50–2.55 Å
F ×1 at 0.7792 0.0000 0.7759; neighbours 4 Sm at 2.38–3.10 Å
F ×1 at 0.7025 0.5000 0.6802; neighbours 4 Sm at 2.35–2.64 Å
F ×1 at 0.2728 0.0000 0.6138; neighbours 4 Sm at 2.29–2.51 Å
F ×1 at 0.2487 0.0000 0.7426; neighbours 4 Sm at 2.30–2.50 Å
F ×1 at 0.1922 0.0000 0.9420; neighbours 4 Sm at 2.38–2.65 Å
F ×1 at 0.8048 0.0000 0.6472; neighbours 4 Sm at 2.38–3.12 Å
F ×1 at 0.1843 0.0000 0.9991; neighbours 4 Sm at 2.31–2.49 Å
F ×1 at 0.2239 0.0000 0.8711; neighbours 4 Sm at 2.31–2.50 Å
F ×1 at 0.6582 0.0000 0.0327; neighbours 4 Sm at 2.40–3.09 Å
F ×1 at 0.7543 0.0000 0.9045; neighbours 4 Sm at 2.38–3.10 Å
Volume 175.5 Å³ per formula unit, formation energy -1235 kcal/mol